Relaxed crystal structures (calculated, machine-learned potential, ±0.03 eV/atom)

### LiFePO4
Space group P1 (No. 1), 28 atoms in the conventional cell
Cell: a = 5.057 Å, b = 8.753 Å, c = 9.959 Å, α = 112.61 °, β = 96.42 °, γ = 90.24 °
Li ×1 at 0.8530 0.8706 0.7645; neighbours 3 O at 1.83–1.88 Å
Li ×1 at 0.3528 0.3698 0.7638; neighbours 3 O at 1.84–1.88 Å
Li ×1 at 0.1565 0.1581 0.2587; neighbours 3 O at 1.84–1.88 Å
Li ×1 at 0.6569 0.6582 0.2562; neighbours 3 O at 1.84–1.88 Å
Fe ×1 at 0.3999 0.7539 0.8876; neighbours 4 O at 1.91–2.05 Å
Fe ×1 at 0.1895 0.8706 0.3874; neighbours 4 O at 1.91–2.05 Å
Fe ×1 at 0.9005 0.2543 0.8868; neighbours 4 O at 1.91–2.05 Å
Fe ×1 at 0.6884 0.3704 0.3851; neighbours 4 O at 1.91–2.05 Å
P ×1 at 0.1463 0.4735 0.2367; neighbours 4 O at 1.52–1.54 Å
P ×1 at 0.6456 0.9734 0.2387; neighbours 4 O at 1.52–1.54 Å
P ×1 at 0.8529 0.5176 0.7411; neighbours 4 O at 1.52–1.54 Å
P ×1 at 0.3535 0.0172 0.7421; neighbours 4 O at 1.52–1.54 Å
O ×1 at 0.3083 0.3726 0.3117; neighbours 1 P at 1.54 Å, 1 Li at 1.88 Å, 1 Fe at 1.98 Å
O ×1 at 0.8097 0.8741 0.3145; neighbours 1 P at 1.54 Å, 1 Li at 1.88 Å, 1 Fe at 1.98 Å
O ×1 at 0.2982 0.6374 0.2661; neighbours 1 P at 1.53 Å, 1 Li at 1.84 Å, 1 Fe at 2.05 Å
O ×1 at 0.7968 0.1365 0.2647; neighbours 1 P at 1.53 Å, 1 Li at 1.84 Å, 1 Fe at 2.05 Å
O ×1 at 0.1011 0.3695 0.0735; neighbours 1 P at 1.52 Å, 1 Fe at 1.91 Å
O ×1 at 0.5960 0.8662 0.0762; neighbours 1 P at 1.52 Å, 1 Fe at 1.91 Å
O ×1 at 0.1476 0.5577 0.8076; neighbours 1 P at 1.54 Å, 1 Li at 1.88 Å, 1 Fe at 1.98 Å
O ×1 at 0.6476 0.0585 0.8094; neighbours 1 P at 1.54 Å, 1 Li at 1.88 Å, 1 Fe at 1.98 Å
O ×1 at 0.8790 0.5122 0.3004; neighbours 1 P at 1.54 Å, 1 Li at 1.85 Å, 1 Fe at 2.04 Å
O ×1 at 0.3802 0.0141 0.3043; neighbours 1 P at 1.54 Å, 1 Li at 1.85 Å, 1 Fe at 2.04 Å
O ×1 at 0.8457 0.4082 0.5795; neighbours 1 P at 1.52 Å, 1 Fe at 1.91 Å
O ×1 at 0.3481 0.9058 0.5810; neighbours 1 P at 1.52 Å, 1 Fe at 1.91 Å
O ×1 at 0.7155 0.4231 0.8191; neighbours 1 P at 1.54 Å, 1 Li at 1.86 Å, 1 Fe at 2.04 Å
O ×1 at 0.2157 0.9241 0.8212; neighbours 1 P at 1.54 Å, 1 Li at 1.86 Å, 1 Fe at 2.04 Å
O ×1 at 0.7079 0.6775 0.7630; neighbours 1 P at 1.53 Å, 1 Li at 1.83 Å, 1 Fe at 2.05 Å
O ×1 at 0.2073 0.1761 0.7615; neighbours 1 P at 1.53 Å, 1 Li at 1.84 Å, 1 Fe at 2.05 Å
Volume 101.0 Å³ per formula unit, formation energy -2.284 eV/atom

### LiFeP2O7
Space group Pc (No. 7), 44 atoms in the conventional cell
Cell: a = 8.462 Å, b = 5.008 Å, c = 13.338 Å, β = 115.71 °
Li ×2 at 0.0564 0.5238 0.7309; neighbours 5 O at 2.06–2.35 Å
Li ×2 at 0.4979 0.9873 0.0863; neighbours 4 O at 1.94–2.03 Å
Fe ×2 at 0.7739 0.0073 0.0226; neighbours 6 O at 1.91–2.10 Å
Fe ×2 at 0.2298 0.4955 0.4687; neighbours 6 O at 1.94–2.03 Å
P ×2 at 0.6665 0.5006 0.6386; neighbours 4 O at 1.51–1.59 Å
P ×2 at 0.3281 0.9848 0.3533; neighbours 4 O at 1.50–1.60 Å
P ×2 at 0.8097 0.4817 0.3802; neighbours 4 O at 1.49–1.60 Å
P ×2 at 0.1921 0.9942 0.1149; neighbours 4 O at 1.51–1.60 Å
O ×2 at 0.2077 0.2006 0.3610; neighbours 1 P at 1.52 Å, 1 Fe at 2.01 Å, 1 Li at 2.15 Å
O ×2 at 0.4820 0.5856 0.0609; neighbours 1 P at 1.51 Å, 1 Fe at 1.99 Å, 1 Li at 2.03 Å
O ×2 at 0.1775 0.7024 0.0827; neighbours 1 P at 1.51 Å, 1 Fe at 2.02 Å
O ×2 at 0.2706 0.1559 0.0510; neighbours 1 P at 1.52 Å, 1 Li at 1.96 Å, 1 Fe at 2.01 Å
O ×2 at 0.7547 0.3422 0.9497; neighbours 1 P at 1.49 Å, 1 Fe at 1.91 Å
O ×2 at 0.8023 0.8096 0.9081; neighbours 1 P at 1.51 Å, 1 Fe at 1.92 Å
O ×2 at 0.5107 0.9865 0.9441; neighbours 1 P at 1.50 Å, 1 Li at 1.95 Å, 1 Fe at 2.01 Å
O ×2 at 0.2536 0.2938 0.8457; neighbours 1 P at 1.52 Å, 1 Fe at 2.03 Å, 1 Li at 2.06 Å
O ×2 at 0.9812 0.4467 0.8767; neighbours 1 P at 1.52 Å, 1 Fe at 1.94 Å, 1 Li at 2.33 Å
O ×2 at 0.6647 0.4622 0.7566; neighbours 2 P at 1.59 Å
O ×2 at 0.3431 0.9736 0.7391; neighbours 2 P at 1.60 Å
O ×2 at 0.0272 0.8940 0.6163; neighbours 1 P at 1.51 Å, 1 Fe at 2.02 Å, 1 Li at 2.35 Å
O ×2 at 0.8024 0.6827 0.1291; neighbours 1 P at 1.52 Å, 1 Fe at 2.10 Å, 1 Li at 2.24 Å
O ×2 at 0.7070 0.7942 0.6343; neighbours 1 P at 1.52 Å, 1 Li at 1.94 Å, 1 Fe at 2.06 Å
Volume 127.3 Å³ per formula unit, formation energy -2.373 eV/atom

### LiFePO4
Space group P-1 (No. 2), 84 atoms in the conventional cell
Cell: a = 7.270 Å, b = 8.377 Å, c = 14.605 Å, α = 89.93 °, β = 88.72 °, γ = 85.10 °
Li ×2 at 0.3512 0.9384 0.4069; neighbours 4 O at 1.91–1.96 Å
Li ×2 at 0.1320 0.9216 0.7627; neighbours 4 O at 1.93 Å
Li ×2 at 0.2817 0.9033 0.0885; neighbours 5 O at 1.91–2.48 Å
Li ×2 at 0.8357 0.5959 0.4264; neighbours 4 O at 1.92–1.98 Å
Li ×2 at 0.6688 0.5697 0.7414; neighbours 4 O at 1.89–2.00 Å
Li ×2 at 0.8209 0.5692 0.0838; neighbours 4 O at 1.90–1.98 Å
Fe ×2 at 0.0359 0.7574 0.9162; neighbours 6 O at 1.97–2.30 Å
Fe ×2 at 0.9456 0.7564 0.5937; neighbours 6 O at 2.00–2.52 Å
Fe ×2 at 0.9929 0.7283 0.2478; neighbours 5 O at 2.04–2.31 Å
Fe ×2 at 0.5661 0.7839 0.2505; neighbours 4 O at 1.97–2.15 Å
Fe ×2 at 0.4563 0.7346 0.9294; neighbours 6 O at 1.95–2.55 Å
Fe ×2 at 0.5102 0.7293 0.5777; neighbours 5 O at 1.98–2.53 Å
P ×2 at 0.7678 0.9517 0.4087; neighbours 4 O at 1.52–1.57 Å
P ×2 at 0.7155 0.9098 0.7719; neighbours 4 O at 1.51–1.55 Å
P ×2 at 0.7400 0.8944 0.0758; neighbours 4 O at 1.52–1.56 Å
P ×2 at 0.2350 0.6132 0.4255; neighbours 4 O at 1.52–1.55 Å
P ×2 at 0.2524 0.5762 0.7346; neighbours 4 O at 1.52–1.56 Å
P ×2 at 0.2284 0.5618 0.0929; neighbours 4 O at 1.52–1.56 Å
O ×2 at 0.4211 0.9544 0.6055; neighbours 1 P at 1.54 Å, 1 Li at 1.95 Å, 1 Fe at 1.98 Å
O ×2 at 0.0822 0.9537 0.6345; neighbours 1 P at 1.53 Å, 1 Li at 1.93 Å, 1 Fe at 2.09 Å
O ×2 at 0.2386 0.9347 0.9591; neighbours 1 P at 1.54 Å, 1 Li at 1.94 Å, 2 Fe at 2.24–2.28 Å
O ×2 at 0.8933 0.9259 0.8254; neighbours 1 P at 1.54 Å, 2 Li at 1.94–2.21 Å, 1 Fe at 2.15 Å
O ×2 at 0.5646 0.8755 0.8403; neighbours 1 P at 1.51 Å, 1 Fe at 1.95 Å, 1 Li at 2.48 Å
O ×2 at 0.3406 0.9262 0.2735; neighbours 1 P at 1.55 Å, 1 Li at 1.96 Å, 1 Fe at 1.97 Å
O ×2 at 0.7840 0.9170 0.5106; neighbours 1 P at 1.52 Å, 1 Li at 1.91 Å, 1 Fe at 2.11 Å
O ×2 at 0.7798 0.8914 0.1807; neighbours 1 P at 1.56 Å, 1 Li at 1.94 Å, 2 Fe at 2.11–2.22 Å
O ×2 at 0.5498 0.8337 0.0613; neighbours 1 P at 1.53 Å, 1 Li at 2.02 Å, 1 Fe at 2.24 Å
O ×2 at 0.7449 0.7803 0.6970; neighbours 1 P at 1.54 Å, 1 Li at 2.00 Å, 2 Fe at 2.07–2.53 Å
O ×2 at 0.7702 0.7906 0.3543; neighbours 1 P at 1.57 Å, 1 Li at 1.97 Å, 2 Fe at 2.15–2.25 Å
O ×2 at 0.8815 0.7748 0.0289; neighbours 1 P at 1.52 Å, 1 Fe at 1.97 Å, 1 Li at 1.98 Å
O ×2 at 0.3892 0.7181 0.4510; neighbours 1 P at 1.54 Å, 1 Li at 1.95 Å, 1 Fe at 2.07 Å
O ×2 at 0.1898 0.7202 0.1452; neighbours 1 P at 1.53 Å, 1 Li at 1.91 Å, 1 Fe at 2.05 Å
O ×2 at 0.2185 0.7108 0.8059; neighbours 1 P at 1.54 Å, 1 Li at 1.93 Å, 2 Fe at 2.08–2.55 Å
O ×2 at 0.0555 0.6701 0.4754; neighbours 1 P at 1.52 Å, 1 Li at 1.92 Å, 1 Fe at 2.00 Å
O ×2 at 0.2042 0.6204 0.3218; neighbours 1 P at 1.54 Å, 1 Li at 1.99 Å, 1 Fe at 2.04 Å
O ×2 at 0.2621 0.6010 0.9898; neighbours 1 P at 1.56 Å, 1 Li at 1.93 Å, 2 Fe at 2.06–2.30 Å
O ×2 at 0.0999 0.5762 0.6646; neighbours 1 P at 1.52 Å, 1 Li at 1.98 Å, 1 Fe at 2.09 Å
O ×2 at 0.7420 0.5885 0.2146; neighbours 1 P at 1.56 Å, 1 Li at 1.98 Å, 2 Fe at 2.05–2.31 Å
O ×2 at 0.4370 0.5885 0.6847; neighbours 1 P at 1.52 Å, 1 Li at 1.89 Å, 1 Fe at 2.04 Å
O ×2 at 0.7178 0.5637 0.5455; neighbours 1 P at 1.55 Å, 1 Li at 1.95 Å, 2 Fe at 2.01–2.52 Å
O ×2 at 0.6013 0.5347 0.8705; neighbours 1 P at 1.53 Å, 1 Li at 1.96 Å, 1 Fe at 2.08 Å
O ×2 at 0.9401 0.5330 0.8954; neighbours 1 P at 1.52 Å, 1 Li at 1.90 Å, 1 Fe at 2.08 Å
Volume 73.8 Å³ per formula unit, formation energy -2.330 eV/atom

### Li6Fe9P8O32
Space group P-1 (No. 2), 55 atoms in the conventional cell
Cell: a = 8.685 Å, b = 8.811 Å, c = 8.846 Å, α = 100.07 °, β = 110.66 °, γ = 101.84 °
Li ×2 at 0.1197 0.3618 0.9990; neighbours 3 O at 1.96–2.00 Å
Li ×2 at 0.2411 0.9668 0.7214; neighbours 4 O at 1.99–2.22 Å
Li ×2 at 0.6917 0.6854 0.6499; neighbours 4 O at 1.92–2.07 Å
Fe ×2 at 0.7053 0.2053 0.9491; neighbours 6 O at 2.00–2.37 Å
Fe ×2 at 0.1259 0.2879 0.5679; neighbours 6 O at 2.01–2.35 Å
Fe ×2 at 0.2940 0.6797 0.5417; neighbours 5 O at 2.02–2.17 Å
Fe ×1 at 0.5000 0.0000 0.5000; neighbours 4 O at 2.02–2.14 Å
Fe ×1 at 0.0000 0.0000 0.0000; neighbours 4 O at 1.97–2.24 Å
Fe ×1 at 0.5000 0.5000 0.0000; neighbours 6 O at 2.07–2.38 Å
P ×2 at 0.9756 0.4050 0.2813; neighbours 4 O at 1.52–1.56 Å
P ×2 at 0.3924 0.1591 0.0936; neighbours 4 O at 1.54 Å
P ×2 at 0.4714 0.6602 0.2863; neighbours 4 O at 1.51–1.56 Å
P ×2 at 0.1144 0.9564 0.3422; neighbours 4 O at 1.53–1.55 Å
O ×2 at 0.7649 0.7877 0.9024; neighbours 1 P at 1.54 Å, 2 Li at 1.96–2.07 Å, 1 Fe at 2.24 Å
O ×2 at 0.1255 0.7111 0.6506; neighbours 1 P at 1.55 Å, 2 Fe at 2.05–2.35 Å, 1 Li at 2.15 Å
O ×2 at 0.0424 0.6828 0.8911; neighbours 1 P at 1.52 Å, 1 Li at 1.99 Å, 1 Fe at 2.05 Å
O ×2 at 0.8238 0.8595 0.6028; neighbours 1 P at 1.53 Å, 1 Li at 1.92 Å, 1 Fe at 2.04 Å
O ×2 at 0.3784 0.3854 0.7428; neighbours 1 P at 1.53 Å, 2 Fe at 2.08–2.09 Å
O ×2 at 0.6892 0.4333 0.8766; neighbours 1 P at 1.55 Å, 1 Li at 2.00 Å, 2 Fe at 2.23–2.38 Å
O ×2 at 0.0749 0.4407 0.7288; neighbours 1 P at 1.52 Å, 1 Fe at 2.01 Å
O ×2 at 0.0691 0.1014 0.6709; neighbours 1 P at 1.53 Å, 1 Li at 2.07 Å, 1 Fe at 2.07 Å
O ×2 at 0.4942 0.7238 0.9609; neighbours 1 P at 1.54 Å, 2 Fe at 2.07–2.30 Å
O ×2 at 0.6785 0.0089 0.0330; neighbours 1 P at 1.54 Å, 1 Li at 1.99 Å, 1 Fe at 2.00 Å
O ×2 at 0.8821 0.1037 0.8316; neighbours 1 P at 1.55 Å, 2 Fe at 1.97–2.37 Å
O ×2 at 0.4828 0.8404 0.2958; neighbours 1 P at 1.56 Å, 2 Fe at 2.02–2.11 Å
O ×2 at 0.4997 0.1515 0.2712; neighbours 1 P at 1.54 Å, 1 Fe at 2.03 Å
O ×2 at 0.4674 0.6286 0.4475; neighbours 1 P at 1.51 Å, 1 Li at 2.02 Å, 1 Fe at 2.05 Å
O ×2 at 0.8351 0.5518 0.5891; neighbours 1 P at 1.56 Å, 2 Fe at 2.02–2.20 Å, 1 Li at 2.02 Å
O ×2 at 0.2426 0.8927 0.4687; neighbours 1 P at 1.55 Å, 2 Fe at 2.14–2.17 Å, 1 Li at 2.22 Å
Volume 596.9 Å³ per formula unit, formation energy -2.278 eV/atom